# Relaxed crystal structures (computed, from a machine-learned potential, ±0.05 eV per atom)

### Gd3RuO7
Space group Pna2_1 (No. 33), 88 atoms in the conventional cell
Cell: a = 14.551 Å, b = 7.322 Å, c = 10.574 Å
Gd ×4; neighbours 7 O at 2.21–2.45 Å
Gd ×4; neighbours 8 O at 2.25–2.77 Å
Gd ×4; neighbours 7 O at 2.21–2.45 Å
Gd ×4; neighbours 8 O at 2.25–2.77 Å
Gd ×4; neighbours 7 O at 2.27–2.53 Å
Gd ×4; neighbours 7 O at 2.31–2.49 Å
Ru ×4; neighbours 6 O at 1.90–1.99 Å
Ru ×4; neighbours 6 O at 1.94–1.98 Å
O ×4; neighbours 1 Ru at 1.94 Å, 3 Gd at 2.40–2.46 Å
O ×4; neighbours 4 Gd at 2.21–2.40 Å
O ×4; neighbours 4 Gd at 2.25–2.34 Å
O ×4; neighbours 1 Ru at 1.98 Å, 3 Gd at 2.33–2.43 Å
O ×4; neighbours 1 Ru at 1.98 Å, 3 Gd at 2.41–2.43 Å
O ×4; neighbours 1 Ru at 1.94 Å, 3 Gd at 2.34–2.53 Å
O ×4; neighbours 1 Ru at 1.99 Å, 3 Gd at 2.39–2.45 Å
O ×4; neighbours 1 Ru at 1.94 Å, 3 Gd at 2.33–2.49 Å
O ×4; neighbours 4 Gd at 2.25–2.31 Å
O ×4; neighbours 1 Ru at 1.95 Å, 3 Gd at 2.30–2.77 Å
O ×4; neighbours 2 Ru at 1.95 Å, 2 Gd at 2.45–2.51 Å
O ×4; neighbours 4 Gd at 2.21–2.37 Å
O ×4; neighbours 1 Ru at 1.90 Å, 3 Gd at 2.37–2.77 Å
O ×4; neighbours 2 Ru at 1.95 Å, 2 Gd at 2.44–2.53 Å
Volume 140.8 Å³ per formula unit, formation energy -32.88 eV per formula unit

### NaLiMg14
Space group P-6m2 (No. 187), 16 atoms in the conventional cell
Cell: a = 6.407 Å, c = 10.337 Å
Na ×1; neighbours 12 Mg at 3.20–3.23 Å
Li ×1; neighbours 12 Mg at 3.13–3.20 Å
Mg ×3; neighbours 10 Mg at 3.13–3.21 Å, 2 Li at 3.20 Å
Mg ×3; neighbours 10 Mg at 3.17–3.24 Å, 2 Na at 3.20 Å
Mg ×6; neighbours 1 Li at 3.13 Å, 10 Mg at 3.13–3.22 Å, 1 Na at 3.23 Å
Mg ×2; neighbours 12 Mg at 3.17–3.20 Å
Volume 367.4 Å³ per formula unit, formation energy 0.30 eV per formula unit

### ZnZrF6
Space group Fm-3m (No. 225), 32 atoms in the conventional cell
Cell: a = 8.023 Å
Zr ×4; neighbours 6 F at 2.00 Å
Zn ×4; neighbours 6 F at 2.01 Å
F ×24; neighbours 1 Zr at 2.00 Å, 1 Zn at 2.01 Å
Volume 129.1 Å³ per formula unit, formation energy -27.76 eV per formula unit


# Relaxed crystal structures (±3 kJ/mol per atom)

### Cs2Mo7O22
Space group C2/c (No. 15), 124 atoms in the conventional cell
Cell: a = 21.436 Å, b = 5.505 Å, c = 18.814 Å, β = 122.71 °
Cs ×8 at 0.3446 0.1585 0.8233; neighbours 12 O at 2.93–4.01 Å
Mo ×4 at 0.0000 0.6241 0.7500; neighbours 6 O at 1.72–2.25 Å
Mo ×8 at 0.1890 0.1878 0.5269; neighbours 6 O at 1.71–2.33 Å
Mo ×8 at 0.0348 0.2548 0.9064; neighbours 6 O at 1.69–2.46 Å
Mo ×8 at 0.1622 0.1451 0.8619; neighbours 6 O at 1.71–2.40 Å
O ×8 at 0.0265 0.0270 0.6433; neighbours 1 Mo at 1.69 Å, 1 Cs at 3.21 Å
O ×8 at 0.9821 0.5250 0.8352; neighbours 2 Mo at 1.91 Å, 1 Cs at 2.93 Å
O ×8 at 0.8715 0.5772 0.5225; neighbours 2 Mo at 1.71–2.46 Å, 1 Cs at 3.70 Å
O ×8 at 0.1307 0.0780 0.9567; neighbours 3 Mo at 1.91–2.25 Å
O ×8 at 0.1747 0.1053 0.7805; neighbours 1 Mo at 1.71 Å, 3 Cs at 3.03–3.52 Å
O ×8 at 0.1918 0.1539 0.6190; neighbours 1 Mo at 1.71 Å, 3 Cs at 3.18–3.45 Å
O ×8 at 0.0742 0.3059 0.8195; neighbours 3 Mo at 1.83–2.25 Å
O ×8 at 0.0333 0.2958 0.9950; neighbours 1 Mo at 1.70 Å, 1 Cs at 2.99 Å
O ×8 at 0.9245 0.8147 0.6962; neighbours 2 Mo at 1.72–2.40 Å, 1 Cs at 3.72 Å
O ×8 at 0.2260 0.3701 0.9196; neighbours 2 Mo at 1.73–2.33 Å, 1 Cs at 4.01 Å
O ×8 at 0.2812 0.3610 0.5675; neighbours 3 Mo at 1.94–2.21 Å
Volume 467.1 Å³ per formula unit, formation energy -6145 kJ/mol

### VS2
Space group R-3m (No. 166), 18 atoms in the conventional cell
Cell: a = 3.174 Å, c = 34.949 Å
V ×3 at 0.0000 0.0000 0.5000; neighbours 6 S at 2.35 Å
V ×3 at 0.6667 0.3333 0.3333; neighbours 6 S at 2.35 Å
S ×6 at 0.6667 0.3333 0.4581; neighbours 3 V at 2.35 Å
S ×6 at 0.3333 0.6667 0.3753; neighbours 3 V at 2.35 Å
Volume 50.8 Å³ per formula unit, formation energy -272 kJ/mol